# Dy2S3 polymorphs (calculated, from a machine-learned potential, ±0.8 kcal/mol)

A) Pnma, 105.8 Å³ per formula unit, energy above the lowest 0.0 kcal/mol; a = 10.568 Å, b = 3.851 Å, c = 10.404 Å
   Dy (0.308, 0.250, 0.495): 8 S at 2.80–3.31 Å
   Dy (0.990, 0.250, 0.687): 7 S at 2.73–2.78 Å
   S (0.227, 0.250, 0.803): 5 Dy at 2.78–3.31 Å
   S (0.881, 0.250, 0.445): 5 Dy at 2.73–2.84 Å
   S (0.547, 0.250, 0.373): 5 Dy at 2.76–2.82 Å

B) Pnma, 105.7 Å³ per formula unit, energy above the lowest 0.4 kcal/mol; a = 7.253 Å, b = 3.865 Å, c = 15.087 Å
   Dy (0.766, 0.750, 0.043): 7 S at 2.71–2.88 Å
   Dy (0.860, 0.250, 0.295): 8 S at 2.72–3.05 Å
   S (0.651, 0.750, 0.219): 5 Dy at 2.72–2.87 Å
   S (0.624, 0.250, 0.932): 5 Dy at 2.75–2.85 Å
   S (0.510, 0.750, 0.608): 5 Dy at 2.71–3.05 Å

C) I-42d, 105.5 Å³ per formula unit, energy above the lowest 3.9 kcal/mol; a = 8.266 Å, c = 24.718 Å
   Dy (0.361, 0.239, 0.961): 8 S at 2.70–3.17 Å
   Dy (0.500, 0.000, 0.415): 8 S at 2.73–2.99 Å
   Dy (0.250, 0.619, 0.375): 8 S at 2.74–3.05 Å
   S (0.820, 0.065, 0.434): 6 Dy at 2.73–3.17 Å
   S (0.430, 0.316, 0.394): 5 Dy at 2.71–2.96 Å
   S (0.325, 0.579, 0.267): 5 Dy at 2.70–2.99 Å